## BiF5 polymorphs (computed, ±7 meV/atom)

A) I4/m, 86.8 Å³ per formula unit, energy above the lowest 0 meV/atom; a = 6.413 Å, c = 4.222 Å
   Bi (0.000, 0.000, 0.000): 6 F at 1.94–2.11 Å
   F (0.404, 0.787, 0.500): 1 Bi at 1.94 Å
   F (0.500, 0.500, 0.000): 2 Bi at 2.11 Å
B) P-1, 111.7 Å³ per formula unit, energy above the lowest 35 meV/atom; a = 5.082 Å, b = 5.751 Å, c = 8.024 Å, α = 89.8 °, β = 89.7 °, γ = 72.3 °
   Bi (0.500, 0.000, 0.500): 6 F at 1.94–2.13 Å
   Bi (0.500, 0.000, 0.000): 6 F at 1.94–2.13 Å
   F (0.355, 0.029, 0.250): 2 Bi at 2.13 Å
   F (0.243, 0.826, 0.566): 1 Bi at 1.94 Å
   F (0.230, 0.307, 0.942): 1 Bi at 1.94 Å
   F (0.769, 0.692, 0.443): 1 Bi at 1.94 Å
   F (0.245, 0.825, 0.936): 1 Bi at 1.94 Å
C) C2/c, 88.2 Å³ per formula unit, energy above the lowest 8 meV/atom; a = 9.752 Å, b = 5.009 Å, c = 7.948 Å, β = 114.7 °
   Bi (0.000, 0.000, 0.000): 6 F at 1.94–2.12 Å
   F (0.000, 0.852, 0.250): 2 Bi at 2.12 Å
   F (0.802, 0.154, 0.360): 1 Bi at 1.94 Å
   F (0.907, 0.321, 0.040): 1 Bi at 1.94 Å
D) P2_1/c, 93.5 Å³ per formula unit, energy above the lowest 16 meV/atom; a = 5.017 Å, b = 9.685 Å, c = 8.380 Å, β = 113.4 °
   Bi (0.983, 0.756, 0.604): 6 F at 1.94–2.12 Å
   F (0.625, 0.860, 0.544): 1 Bi at 1.94 Å
   F (0.764, 0.589, 0.516): 1 Bi at 1.94 Å
   F (0.806, 0.428, 0.820): 1 Bi at 1.94 Å
   F (0.653, 0.156, 0.820): 1 Bi at 1.94 Å
   F (0.989, 0.720, 0.855): 2 Bi at 2.11 Å

---

## Bi7O6F9 polymorphs (±14 kJ/mol)

a) Pc, 338.9 Å³ per formula unit, relative energy 25.1 kJ/mol
   Bi: 2 to 8 F at 2.11–2.76 Å, 0 to 5 O at 2.11–2.83 Å
   O: 3 to 4 Bi at 2.11–2.83 Å
   F: 2 to 4 Bi at 2.11–2.76 Å

b) Cc, 319.4 Å³ per formula unit, relative energy 0.0 kJ/mol
   Bi: 2 to 4 O at 2.13–2.64 Å, 2 to 5 F at 2.19–2.72 Å
   O: 4 Bi at 2.13–2.64 Å
   F: 2 to 4 Bi at 2.19–2.72 Å